## Relaxed crystal structure (calculated, ±0.03 eV/atom)

### Li4Mn3O7
Space group P-1 (No. 2), 28 atoms in the conventional cell
Cell: a = 2.926 Å, b = 5.914 Å, c = 14.202 Å, α = 83.23 °, β = 84.48 °, γ = 85.87 °
Li ×2 at 0.9075 0.2000 0.6308
Li ×1 at 0.5000 0.5000 0.5000
Li ×2 at 0.3584 0.9250 0.7832
Li ×2 at 0.7917 0.6434 0.9277
Li ×1 at 0.5000 0.0000 0.5000
Mn ×2 at 0.9523 0.7242 0.6351
Mn ×2 at 0.6202 0.5663 0.2162
Mn ×2 at 0.2086 0.8571 0.0728
O ×2 at 0.4726 0.4948 0.6456
O ×2 at 0.0030 0.7465 0.5092
O ×2 at 0.5768 0.0655 0.3588
O ×2 at 0.8368 0.1850 0.7892
O ×2 at 0.2532 0.8964 0.9350
O ×2 at 0.6719 0.6118 0.0785
O ×2 at 0.0878 0.3275 0.2224
Volume 121.2 Å³ per formula unit, formation energy −2.163 eV/atom

---

## Crystal structures of Li7Mn5O12 (±7 meV/atom)

a) P1, 205.5 Å³ per formula unit, energy above the lowest 19 meV/atom
   Li: 6 O at 1.95–2.42 Å
   Mn: 6 O at 1.87–2.19 Å
   O: 2 to 3 Mn at 1.87–2.19 Å, 3 to 4 Li at 1.95–2.42 Å
b) P-1, 206.9 Å³ per formula unit, energy above the lowest 15 meV/atom
   Li: 5 to 6 O at 1.94–2.45 Å
   Mn: 6 O at 1.85–2.22 Å, 0 to 2 Mn at 2.79–2.82 Å
   O: 2 to 3 Mn at 1.85–2.22 Å, 2 to 4 Li at 1.94–2.45 Å
c) P-1, 205.5 Å³ per formula unit, energy above the lowest 0 meV/atom
   Li: 6 O at 1.99–2.25 Å
   Mn: 6 O at 1.91–2.21 Å, 0 to 2 Mn at 2.82 Å
   O: 2 to 3 Mn at 1.91–2.21 Å, 3 to 4 Li at 1.99–2.25 Å

---

## Crystal structures of Li9Mn7O16 (±20 kJ/mol)

1) P-1, 280.6 Å³ per formula unit, relative energy 19.8 kJ/mol; a = 4.993 Å, b = 7.661 Å, c = 7.702 Å, α = 86.0 °, β = 82.2 °, γ = 74.1 °
   Li: 5 to 6 O at 1.96–2.46 Å
   Mn: 6 O at 1.85–2.35 Å, 0 to 2 Mn at 2.80 Å
   O: 2 to 3 Mn at 1.85–2.35 Å, 2 to 4 Li at 1.96–2.46 Å

2) P-1, 280.9 Å³ per formula unit, relative energy 41.1 kJ/mol; a = 5.601 Å, b = 6.321 Å, c = 9.268 Å, α = 82.2 °, β = 72.7 °, γ = 63.8 °
   Li: 5 to 6 O at 1.94–2.27 Å
   Mn: 6 O at 1.85–2.36 Å, 0 to 2 Mn at 2.78–2.82 Å
   O: 2 to 3 Mn at 1.85–2.36 Å, 2 to 4 Li at 1.94–2.27 Å

3) P-1, 280.4 Å³ per formula unit, relative energy 0.0 kJ/mol; a = 4.975 Å, b = 5.005 Å, c = 11.793 Å, α = 78.2 °, β = 81.7 °, γ = 78.9 °
   Li: 5 to 6 O at 1.97–2.43 Å
   Mn: 6 O at 1.85–2.35 Å, 0 to 2 Mn at 2.79 Å
   O: 2 to 3 Mn at 1.85–2.35 Å, 2 to 4 Li at 1.97–2.43 Å

4) P1, 279.7 Å³ per formula unit, relative energy 15.4 kJ/mol; a = 5.207 Å, b = 5.948 Å, c = 10.160 Å, α = 103.3 °, β = 95.7 °, γ = 111.2 °
   Li: 5 to 6 O at 1.96–2.25 Å
   Mn: 6 O at 1.86–2.31 Å, 0 to 2 Mn at 2.78–2.81 Å
   O: 2 to 3 Mn at 1.86–2.31 Å, 2 to 4 Li at 1.96–2.25 Å

5) P-1, 279.1 Å³ per formula unit, relative energy 56.3 kJ/mol; a = 2.942 Å, b = 9.744 Å, c = 10.000 Å, α = 77.7 °, β = 87.8 °, γ = 85.3 °
   Li: 6 O at 1.97–2.41 Å
   Mn: 6 O at 1.78–2.24 Å, 0 to 2 Mn at 2.80 Å
   O: 1 to 3 Mn at 1.78–2.24 Å, 3 to 5 Li at 1.97–2.41 Å

6) C2/m, 281.4 Å³ per formula unit, relative energy 27.7 kJ/mol; a = 22.144 Å, b = 2.806 Å, c = 9.609 Å, β = 109.5 °
   Li: 5 to 6 O at 1.98–2.19 Å
   Mn: 6 O at 1.78–2.28 Å, 2 Mn at 2.81 Å
   O: 1 to 3 Mn at 1.78–2.28 Å, 2 to 5 Li at 1.98–2.19 Å

7) P-1, 281.4 Å³ per formula unit, relative energy 171.7 kJ/mol; a = 2.964 Å, b = 4.986 Å, c = 19.145 Å, α = 94.6 °, β = 90.6 °, γ = 93.8 °
   Li: 6 O at 1.94–2.35 Å
   Mn: 6 O at 1.84–2.24 Å, 0 to 2 Mn at 2.81 Å
   O: 1 to 3 Mn at 1.84–2.24 Å, 3 to 5 Li at 1.94–2.35 Å

8) C2/m, 280.0 Å³ per formula unit, relative energy 25.3 kJ/mol; a = 9.603 Å, b = 2.809 Å, c = 20.907 Å, β = 96.8 °
   Li: 6 O at 1.99–2.42 Å
   Mn: 6 O at 1.76–2.32 Å, 2 Mn at 2.81 Å
   O: 1 to 3 Mn at 1.76–2.32 Å, 3 to 5 Li at 1.99–2.42 Å

---

## Crystal structures of Li4MnO3 (±1.2 kcal/mol)

A) C2/c, 77.3 Å³ per formula unit, relative energy 0.0 kcal/mol; a = 10.487 Å, b = 4.631 Å, c = 6.743 Å, β = 109.3 °
   Li: 3 to 4 O at 1.82–2.19 Å
   Mn: 4 O at 2.04–2.09 Å
   O: 4 to 5 Li at 1.82–2.19 Å, 1 to 2 Mn at 2.04–2.09 Å

B) P-1, 77.3 Å³ per formula unit, relative energy 0.0 kcal/mol; a = 4.632 Å, b = 5.730 Å, c = 6.743 Å, α = 72.3 °, β = 89.9 °, γ = 66.3 °
   Li: 3 to 4 O at 1.82–2.20 Å
   Mn: 4 O at 2.04–2.09 Å
   O: 4 to 5 Li at 1.82–2.20 Å, 1 to 2 Mn at 2.04–2.09 Å

---

## Crystal structures of Li7Mn17O32 (±40 kJ/mol)

1) P1, 562.3 Å³ per formula unit, relative energy 23.4 kJ/mol
   Li: 4 O at 1.90–2.10 Å
   Mn: 4 to 6 O at 1.85–2.19 Å
   O: 3 to 4 Mn at 1.85–2.19 Å, 0 to 1 Li at 1.90–2.10 Å
2) I-4, 562.1 Å³ per formula unit, relative energy 0.0 kJ/mol
   Li: 4 O at 1.91–2.05 Å
   Mn: 4 to 6 O at 1.87–2.18 Å, 0 to 1 Mn at 2.79–2.82 Å
   O: 3 to 4 Mn at 1.87–2.18 Å, 0 to 1 Li at 1.91–2.05 Å

---

## Relaxed crystal structure (±3 kJ/mol per atom)

### Li9Mn7O16
Space group P-1 (No. 2), 32 atoms in the conventional cell
Cell: a = 4.993 Å, b = 7.661 Å, c = 7.702 Å, α = 86.02 °, β = 82.18 °, γ = 74.12 °
Li ×2 at 0.5023 0.6843 0.9369; neighbours 6 O at 1.96–2.46 Å
Li ×2 at 0.4806 0.5778 0.2968; neighbours 5 O at 2.01–2.10 Å
Li ×2 at 0.5111 0.1836 0.4429; neighbours 6 O at 2.02–2.20 Å
Li ×2 at 0.4939 0.0540 0.8333; neighbours 6 O at 1.99–2.25 Å
Li ×1 at 0.0000 0.0000 0.0000; neighbours 6 O at 2.02–2.20 Å
Mn ×2 at 0.9835 0.7584 0.7494; neighbours 6 O at 1.85–2.25 Å
Mn ×2 at 0.0102 0.3656 0.8824; neighbours 6 O at 1.91–2.35 Å, 2 Mn at 2.80 Å
Mn ×2 at 0.9944 0.8803 0.3680; neighbours 6 O at 1.87–2.01 Å, 1 Mn at 2.80 Å
Mn ×1 at 0.0000 0.5000 0.5000; neighbours 6 O at 1.90–2.26 Å
O ×2 at 0.2087 0.9242 0.7621; neighbours 2 Mn at 1.87–1.93 Å, 4 Li at 2.02–2.46 Å
O ×2 at 0.2319 0.5314 0.9108; neighbours 3 Mn at 1.94–2.25 Å, 3 Li at 2.05–2.20 Å
O ×2 at 0.2263 0.7780 0.1667; neighbours 2 Mn at 1.88–1.91 Å, 4 Li at 2.01–2.20 Å
O ×2 at 0.2379 0.4017 0.2954; neighbours 3 Mn at 1.90–2.35 Å, 3 Li at 2.05–2.20 Å
O ×2 at 0.2020 0.6776 0.5195; neighbours 3 Mn at 1.93–2.01 Å, 2 Li at 2.06–2.10 Å
O ×2 at 0.2358 0.2724 0.6683; neighbours 3 Mn at 1.91–2.26 Å, 3 Li at 2.09–2.25 Å
O ×2 at 0.2475 0.1611 0.0465; neighbours 2 Mn at 1.85–2.14 Å, 4 Li at 1.96–2.05 Å
O ×2 at 0.2319 0.0213 0.4200; neighbours 3 Mn at 1.90–2.19 Å, 3 Li at 2.06–2.24 Å
Volume 280.6 Å³ per formula unit, formation energy −6731 kJ/mol

---

## Crystal structures of LiMn8O16 (±16 kJ/mol)

1) Pc, 267.7 Å³ per formula unit, energy above the lowest 0.0 kJ/mol; a = 9.431 Å, b = 5.720 Å, c = 13.514 Å, β = 132.7 °
   Li: 2 O at 1.99 Å
   Mn: 6 O at 1.87–1.95 Å
   O: 3 Mn at 1.87–1.95 Å, 0 to 1 Li at 1.99 Å

2) P-4m2, 261.8 Å³ per formula unit, energy above the lowest 68.4 kJ/mol; a = 5.703 Å, c = 8.050 Å
   Li: 4 O at 1.92 Å
   Mn: 6 O at 1.89–1.93 Å, 0 to 1 Mn at 2.82 Å
   O: 3 Mn at 1.89–1.93 Å, 0 to 1 Li at 1.92 Å

3) Pmmn, 261.9 Å³ per formula unit, energy above the lowest 69.2 kJ/mol; a = 5.704 Å, b = 11.397 Å, c = 8.057 Å
   Li: 4 O at 1.92 Å
   Mn: 6 O at 1.89–1.94 Å
   O: 0 to 1 Li at 1.92 Å, 3 Mn at 1.89–1.94 Å

---

## Crystal structures of Li5MnO5 (±7 meV/atom)

A) C2, 97.5 Å³ per formula unit, relative energy 0 meV/atom; a = 9.118 Å, b = 4.040 Å, c = 5.542 Å, β = 107.2 °
   Li (0.809, 0.495, 0.142): 5 O at 1.91–2.17 Å
   Li (0.798, 0.484, 0.659): 5 O at 1.96–2.22 Å
   Li (0.000, 0.007, 0.500): 4 O at 1.93–1.97 Å
   Mn (0.500, 0.431, 0.000): 6 O at 1.68–2.36 Å
   O (0.860, 0.022, 0.161): 1 Mn at 1.79 Å, 5 Li at 1.91–2.17 Å
   O (0.000, 0.515, 0.000): 2 Mn at 1.68–2.36 Å, 4 Li at 2.12–2.22 Å
   O (0.845, 0.978, 0.684): 1 Mn at 1.91 Å, 5 Li at 1.93–2.09 Å
B) C2, 97.4 Å³ per formula unit, relative energy 4 meV/atom; a = 9.334 Å, b = 3.991 Å, c = 5.572 Å, β = 110.3 °
   Li (0.687, 0.988, 0.864): 5 O at 1.90–2.13 Å
   Li (0.709, 0.994, 0.329): 5 O at 1.89–2.17 Å
   Li (0.000, 0.005, 0.500): 4 O at 1.85–2.07 Å
   Mn (0.000, 0.936, 0.000): 6 O at 1.68–2.31 Å
   O (0.642, 0.481, 0.828): 5 Li at 1.85–2.06 Å, 1 Mn at 1.89 Å
   O (0.000, 0.514, 0.000): 2 Mn at 1.68–2.31 Å, 4 Li at 2.13–2.17 Å
   O (0.652, 0.517, 0.303): 1 Mn at 1.82 Å, 5 Li at 1.97–2.15 Å

---

## Crystal structures of Li4Mn3O7

a) P-1, 121.7 Å³ per formula unit, energy above the lowest 1 meV/atom
   Li: 5 to 6 O at 2.00–2.47 Å
   Mn: 6 O at 1.89–2.22 Å, 0 to 1 Mn at 2.78 Å
   O: 2 to 3 Mn at 1.89–2.22 Å, 3 to 4 Li at 2.00–2.47 Å
b) P-1, 121.7 Å³ per formula unit, energy above the lowest 4 meV/atom
   Li: 5 to 6 O at 1.99–2.30 Å
   Mn: 6 O at 1.84–2.30 Å, 1 to 2 Mn at 2.79–2.82 Å
   O: 2 to 3 Mn at 1.84–2.30 Å, 2 to 4 Li at 1.99–2.30 Å
c) C2/m, 121.1 Å³ per formula unit, energy above the lowest 2 meV/atom
   Li: 6 O at 2.00–2.40 Å
   Mn: 6 O at 1.90–2.21 Å, 0 to 2 Mn at 2.77–2.82 Å
   O: 2 to 3 Mn at 1.90–2.21 Å, 3 to 4 Li at 2.00–2.40 Å
d) P-1, 122.0 Å³ per formula unit, energy above the lowest 9 meV/atom
   Li: 5 to 6 O at 1.95–2.42 Å
   Mn: 6 O at 1.85–2.34 Å, 0 to 1 Mn at 2.78 Å
   O: 2 to 3 Mn at 1.85–2.34 Å, 2 to 4 Li at 1.95–2.42 Å
e) C2/m, 121.9 Å³ per formula unit, energy above the lowest 10 meV/atom
   Li: 6 O at 1.99–2.42 Å
   Mn: 6 O at 1.76–2.32 Å, 2 Mn at 2.81 Å
   O: 1 to 3 Mn at 1.76–2.32 Å, 3 to 5 Li at 1.99–2.42 Å
f) P-1, 121.6 Å³ per formula unit, energy above the lowest 0 meV/atom
   Li: 5 to 6 O at 2.01–2.23 Å
   Mn: 6 O at 1.89–2.24 Å, 0 to 2 Mn at 2.78–2.82 Å
   O: 2 to 3 Mn at 1.89–2.24 Å, 3 to 4 Li at 2.01–2.23 Å

---

## Crystal structures of Li9Mn21O40

a) P1, 701.3 Å³ per formula unit, relative energy 0 meV/atom; a = 5.906 Å, b = 5.915 Å, c = 20.507 Å, α = 97.7 °, β = 97.4 °, γ = 94.1 °
   Li: 4 O at 1.91–2.03 Å
   Mn: 4 to 6 O at 1.87–2.20 Å, 0 to 1 Mn at 2.81 Å
   O: 3 to 4 Mn at 1.87–2.20 Å, 0 to 1 Li at 1.91–2.03 Å

b) C2, 701.3 Å³ per formula unit, relative energy 2 meV/atom; a = 8.069 Å, b = 8.079 Å, c = 21.862 Å, β = 100.2 °
   Li: 4 O at 1.89–2.15 Å
   Mn: 4 to 6 O at 1.87–2.23 Å, 0 to 1 Mn at 2.80–2.82 Å
   O: 3 to 4 Mn at 1.87–2.23 Å, 0 to 1 Li at 1.89–2.15 Å

c) P1, 697.9 Å³ per formula unit, relative energy 8 meV/atom; a = 8.078 Å, b = 10.105 Å, c = 10.152 Å, α = 80.9 °, β = 66.7 °, γ = 66.5 °
   Li: 4 O at 1.90–2.08 Å
   Mn: 4 to 6 O at 1.85–2.15 Å
   O: 3 to 4 Mn at 1.85–2.15 Å, 0 to 1 Li at 1.90–2.08 Å